Crystal structures (computed, machine-learned potential, ±0.03 eV/atom)

Li5BiO4
Space group Pbca (No. 61), 80 atoms in the conventional cell
Cell: a = 9.016 Å, b = 9.697 Å, c = 9.946 Å
Li ×8 at 0.6137 0.5734 0.6416
Li ×8 at 0.6223 0.1503 0.3410
Li ×8 at 0.6108 0.8625 0.9135
Li ×8 at 0.6329 0.8262 0.6489
Li ×8 at 0.6755 0.1065 0.9039
Bi ×8 at 0.5694 0.1335 0.6324
O ×8 at 0.5064 0.2142 0.9456
O ×8 at 0.5279 0.9511 0.7626
O ×8 at 0.7232 0.0358 0.5030
O ×8 at 0.7486 0.2084 0.7500
Volume 108.7 Å³ per formula unit, formation energy -1.812 eV/atom

LiBi3O6
Space group P1 (No. 1), 20 atoms in the conventional cell
Cell: a = 6.128 Å, b = 6.827 Å, c = 6.953 Å, α = 83.30 °, β = 83.40 °, γ = 80.31 °
Li ×1 at 0.9944 0.9011 0.9033
Li ×1 at 0.5201 0.5361 0.5156
Bi ×1 at 0.9569 0.5752 0.2521
Bi ×1 at 0.7203 0.0885 0.5793
Bi ×1 at 0.5409 0.7424 0.9076
Bi ×1 at 0.5116 0.2875 0.1213
Bi ×1 at 0.2229 0.9424 0.3849
Bi ×1 at 0.0963 0.4131 0.7194
O ×1 at 0.8866 0.6435 0.8866
O ×1 at 0.8779 0.9900 0.3210
O ×1 at 0.8375 0.3977 0.5226
O ×1 at 0.6538 0.0317 0.8864
O ×1 at 0.5885 0.5725 0.1944
O ×1 at 0.5556 0.8248 0.6070
O ×1 at 0.4412 0.2560 0.4924
O ×1 at 0.4586 0.4741 0.8462
O ×1 at 0.2431 0.8477 0.0427
O ×1 at 0.1863 0.6316 0.4935
O ×1 at 0.0442 0.0329 0.6561
O ×1 at 0.1631 0.3114 0.1676
Volume 141.7 Å³ per formula unit, formation energy -1.190 eV/atom

Li4Bi2O5
Space group P-1 (No. 2), 22 atoms in the conventional cell
Cell: a = 5.470 Å, b = 7.534 Å, c = 7.688 Å, α = 89.95 °, β = 70.52 °, γ = 70.76 °
Li ×2 at 0.2709 0.2506 0.5862
Li ×2 at 0.1593 0.9972 0.3495
Li ×2 at 0.1271 0.6688 0.6682
Li ×2 at 0.1358 0.3182 0.9680
Bi ×2 at 0.3481 0.8836 0.8800
Bi ×2 at 0.3274 0.5838 0.2481
O ×2 at 0.9741 0.4882 0.8108
O ×2 at 0.4766 0.3465 0.3768
O ×2 at 0.4297 0.1031 0.7516
O ×2 at 0.0403 0.7851 0.4617
O ×2 at 0.9679 0.8923 0.8639
Volume 139.9 Å³ per formula unit, formation energy -1.700 eV/atom

Li2BiO3
Space group Cmmm (No. 65), 12 atoms in the conventional cell
Cell: a = 4.355 Å, b = 9.692 Å, c = 3.424 Å
Li ×4 at 0.0000 0.3434 0.5000
Bi ×2 at 0.0000 0.0000 0.0000
O ×4 at 0.5000 0.3535 0.5000
O ×2 at 0.5000 0.0000 0.0000
Volume 72.3 Å³ per formula unit, formation energy -1.567 eV/atom

Li2BiO3
Space group P1 (No. 1), 12 atoms in the conventional cell
Cell: a = 5.410 Å, b = 5.535 Å, c = 5.675 Å, α = 68.91 °, β = 73.91 °, γ = 63.80 °
Li ×1 at 0.5298 0.2093 0.5900
Li ×1 at 0.8026 0.5739 0.4503
Li ×1 at 0.1297 0.4880 0.0291
Li ×1 at 0.4769 0.7933 0.9664
Bi ×1 at 0.1854 0.8799 0.5088
Bi ×1 at 0.8251 0.1142 0.0164
O ×1 at 0.9081 0.2612 0.3122
O ×1 at 0.2191 0.0959 0.7292
O ×1 at 0.5245 0.9092 0.2467
O ×1 at 0.1076 0.7270 0.2437
O ×1 at 0.4455 0.5151 0.7266
O ×1 at 0.8459 0.8304 0.7850
Volume 70.4 Å³ per formula unit, formation energy -1.610 eV/atom

Li3Bi2P3O12
Space group P2/c (No. 13), 80 atoms in the conventional cell
Cell: a = 8.497 Å, b = 9.399 Å, c = 12.588 Å, β = 99.57 °
Li ×4 at 0.3007 0.1923 0.9451
Li ×2 at 0.5000 0.6013 0.7500
Li ×2 at 0.5000 0.5000 0.5000
Li ×2 at 0.0000 0.0000 0.5000
Li ×2 at 0.0000 0.8806 0.7500
Bi ×4 at 0.1872 0.5012 0.8408
Bi ×4 at 0.3161 0.0036 0.6585
P ×2 at 0.5000 0.3295 0.7500
P ×4 at 0.3259 0.8264 0.9247
P ×4 at 0.1835 0.6662 0.5884
P ×2 at 0.0000 0.1546 0.7500
O ×4 at 0.1308 0.2391 0.8181
O ×4 at 0.9809 0.6067 0.9107
O ×4 at 0.0683 0.0513 0.6707
O ×4 at 0.4395 0.4297 0.8339
O ×4 at 0.6351 0.2410 0.8095
O ×4 at 0.3252 0.6616 0.9376
O ×4 at 0.2309 0.9031 0.0043
O ×4 at 0.7338 0.6059 0.0043
O ×4 at 0.2932 0.6382 0.6939
O ×4 at 0.5013 0.8691 0.9484
O ×4 at 0.2365 0.8697 0.8144
O ×4 at 0.1697 0.8294 0.5644
Volume 247.8 Å³ per formula unit, formation energy -2.237 eV/atom

---

Crystal structures (±3 kJ/mol per atom)

LiBiP2O7
Space group P2_1/c (No. 14), 44 atoms in the conventional cell
Cell: a = 8.560 Å, b = 9.258 Å, c = 7.497 Å, β = 92.83 °
Li ×4 at 0.0229 0.4271 0.8285
Bi ×4 at 0.3662 0.6626 0.8729
P ×4 at 0.2080 0.5674 0.4847
P ×4 at 0.2937 0.0696 0.6698
O ×4 at 0.1286 0.8278 0.8538
O ×4 at 0.1347 0.5237 0.6511
O ×4 at 0.1498 0.0468 0.5517
O ×4 at 0.2481 0.0743 0.8733
O ×4 at 0.3842 0.2088 0.6410
O ×4 at 0.3701 0.6412 0.5366
O ×4 at 0.4102 0.9421 0.6505
Volume 148.3 Å³ per formula unit, formation energy -2366 kJ/mol

LiBi2P3O12
Space group P2_1/c (No. 14), 72 atoms in the conventional cell
Cell: a = 8.488 Å, b = 9.208 Å, c = 14.891 Å, β = 123.79 °
Li ×4 at 0.5205 0.2793 0.8114
Bi ×4 at 0.3659 0.4565 0.6017
Bi ×4 at 0.8721 0.9687 0.6156
P ×4 at 0.0584 0.7590 0.5139
P ×4 at 0.2293 0.1430 0.8294
P ×4 at 0.4733 0.5997 0.8593
O ×4 at 0.6529 0.4028 0.0945
O ×4 at 0.5743 0.9746 0.7176
O ×4 at 0.5453 0.2481 0.6910
O ×4 at 0.9886 0.1286 0.5750
O ×4 at 0.9491 0.5427 0.7280
O ×4 at 0.9115 0.6408 0.4593
O ×4 at 0.3157 0.4104 0.0436
O ×4 at 0.8361 0.8049 0.6957
O ×4 at 0.3555 0.3817 0.2894
O ×4 at 0.6655 0.6135 0.5507
O ×4 at 0.0592 0.8321 0.6088
O ×4 at 0.2578 0.7001 0.5649
Volume 241.8 Å³ per formula unit, formation energy -3468 kJ/mol

Li3Bi2P5O18
Space group P-1 (No. 2), 56 atoms in the conventional cell
Cell: a = 6.633 Å, b = 9.689 Å, c = 10.899 Å, α = 95.81 °, β = 92.90 °, γ = 90.52 °
Li ×2 at 0.8236 0.1192 0.3510
Li ×2 at 0.8849 0.8219 0.3137
Li ×2 at 0.6472 0.6403 0.1687
Bi ×2 at 0.3196 0.7667 0.9552
Bi ×2 at 0.7628 0.6523 0.6101
P ×2 at 0.2756 0.5761 0.6429
P ×2 at 0.1463 0.5797 0.1947
P ×2 at 0.8253 0.7082 0.9123
P ×2 at 0.7759 0.9870 0.5961
P ×2 at 0.4763 0.0417 0.7940
O ×2 at 0.9360 0.5646 0.8790
O ×2 at 0.5954 0.9731 0.6820
O ×2 at 0.3728 0.9359 0.0943
O ×2 at 0.0333 0.9887 0.3257
O ×2 at 0.7299 0.0816 0.5013
O ×2 at 0.6721 0.0758 0.1887
O ×2 at 0.3780 0.1694 0.7567
O ×2 at 0.2215 0.1687 0.4727
O ×2 at 0.0106 0.1914 0.0381
O ×2 at 0.2711 0.2528 0.2131
O ×2 at 0.0327 0.3321 0.7899
O ×2 at 0.6829 0.3685 0.8744
O ×2 at 0.9070 0.3222 0.3605
O ×2 at 0.3411 0.3111 0.0032
O ×2 at 0.5525 0.3558 0.4232
O ×2 at 0.7665 0.4618 0.6771
O ×2 at 0.6611 0.4514 0.2289
O ×2 at 0.2031 0.4383 0.5660
Volume 347.9 Å³ per formula unit, formation energy -5935 kJ/mol